## Relaxed crystal structures (computed, ±5 kJ/mol per atom)

Li2ZnGe
Space group Fm-3m (No. 225), 16 atoms in the conventional cell
Cell: a = 6.123 Å
Li ×8 at 0.2500 0.7500 0.2500; neighbours 4 Zn at 2.65 Å, 4 Ge at 2.65 Å, 6 Li at 3.06 Å
Zn ×4 at 0.0000 0.0000 0.0000; neighbours 8 Li at 2.65 Å
Ge ×4 at 0.0000 0.5000 0.0000; neighbours 8 Li at 2.65 Å
Volume 57.4 Å³ per formula unit, formation energy −82 kJ/mol
Same arrangement of atoms: BeCo2B, NaSr2Cd, MgCe2Al, Er2HgTl

Li2ZnGe
Space group P6_3/mmc (No. 194), 8 atoms in the conventional cell
Cell: a = 4.272 Å, c = 8.206 Å
Li ×4 at 0.6667 0.3333 0.4175; neighbours 4 Ge at 2.73–2.82 Å, 4 Li at 2.75–2.81 Å, 3 Zn at 2.82 Å
Zn ×2 at 0.0000 0.0000 0.2500; neighbours 3 Ge at 2.47 Å, 6 Li at 2.82 Å
Ge ×2 at 0.3333 0.6667 0.2500; neighbours 3 Zn at 2.47 Å, 8 Li at 2.73–2.82 Å
Volume 64.8 Å³ per formula unit, formation energy −137 kJ/mol
Same arrangement of atoms: Li2ZnSi, Na2MgPb, Na2MgSn, Mg2PtSi

LiZr4Ge
Space group Amm2 (No. 38), 12 atoms in the conventional cell
Cell: a = 4.448 Å, b = 3.884 Å, c = 13.803 Å
Li ×2 at 0.5000 0.5000 0.0821; neighbours 10 Zr at 2.91–3.36 Å
Zr ×2 at 0.0000 0.0000 0.0754; neighbours 2 Ge at 2.90 Å, 4 Li at 2.95 Å, 9 Zr at 3.09–4.29 Å
Zr ×2 at 0.5000 0.0000 0.9196; neighbours 4 Ge at 2.95 Å, 2 Li at 2.97 Å, 8 Zr at 3.09–3.88 Å
Zr ×2 at 0.0000 0.0000 0.7643; neighbours 2 Ge at 2.89 Å, 11 Zr at 2.97–4.29 Å, 2 Li at 3.36 Å
Zr ×2 at 0.5000 0.0000 0.2393; neighbours 2 Li at 2.91 Å, 10 Zr at 2.97–3.88 Å, 2 Ge at 3.34 Å
Ge ×2 at 0.0000 0.5000 0.9195; neighbours 10 Zr at 2.89–3.34 Å
Volume 119.2 Å³ per formula unit, formation energy −96 kJ/mol

Lu5Ge4
Space group Pnma (No. 62), 36 atoms in the conventional cell
Cell: a = 7.453 Å, b = 14.267 Å, c = 7.474 Å
Lu ×8 at 0.6114 0.1172 0.6613; neighbours 6 Ge at 2.83–2.95 Å, 11 Lu at 3.35–4.51 Å
Lu ×8 at 0.4556 0.1036 0.1729; neighbours 7 Ge at 2.90–3.70 Å, 11 Lu at 3.42–4.51 Å
Lu ×4 at 0.7766 0.2500 0.9989; neighbours 6 Ge at 2.87–2.98 Å, 8 Lu at 3.35–3.49 Å
Ge ×8 at 0.7268 0.9552 0.4751; neighbours 8 Lu at 2.83–3.70 Å
Ge ×4 at 0.4092 0.2500 0.8778; neighbours 1 Ge at 2.75 Å, 8 Lu at 2.88–3.06 Å
Ge ×4 at 0.6499 0.2500 0.3609; neighbours 1 Ge at 2.75 Å, 8 Lu at 2.87–3.10 Å
Volume 198.7 Å³ per formula unit, formation energy −802 kJ/mol

Lu3Ge4
Space group Cmcm (No. 63), 28 atoms in the conventional cell
Cell: a = 3.937 Å, b = 10.392 Å, c = 13.954 Å
Lu ×8 at 0.0000 0.3327 0.9029; neighbours 9 Ge at 2.90–3.71 Å, 9 Lu at 3.62–4.41 Å
Lu ×4 at 0.0000 0.0508 0.7500; neighbours 9 Ge at 2.80–3.53 Å, 8 Lu at 3.62–3.94 Å
Ge ×8 at 0.0000 0.3774 0.1083; neighbours 3 Ge at 2.57–2.79 Å, 6 Lu at 2.89–3.02 Å
Ge ×4 at 0.5000 0.2811 0.7500; neighbours 2 Ge at 2.57 Å, 7 Lu at 2.80–3.10 Å
Ge ×4 at 0.5000 0.5000 0.0000; neighbours 4 Ge at 2.79 Å, 8 Lu at 2.96–3.71 Å
Volume 142.7 Å³ per formula unit, formation energy −534 kJ/mol

MgLu2Ge2
Space group P4/mbm (No. 127), 10 atoms in the conventional cell
Cell: a = 7.079 Å, c = 4.122 Å
Lu ×4 at 0.8233 0.6767 0.5000; neighbours 6 Ge at 2.86–2.99 Å, 4 Mg at 3.32 Å, 7 Lu at 3.54–4.12 Å
Mg ×2 at 0.5000 0.5000 0.0000; neighbours 4 Ge at 2.80 Å, 8 Lu at 3.32 Å
Ge ×4 at 0.1251 0.6251 0.0000; neighbours 1 Ge at 2.50 Å, 2 Mg at 2.80 Å, 6 Lu at 2.86–2.99 Å
Volume 103.3 Å³ per formula unit, formation energy −389 kJ/mol
Same arrangement of atoms: Y2InGe2, MgYb2Si2, Ce2ScSi2, LiY2Si2